Relaxed crystal structures (calculated, ±3 kJ/mol per atom)

K2NbO6
Space group P1 (No. 1), 9 atoms in the conventional cell
Cell: a = 3.614 Å, b = 6.413 Å, c = 6.433 Å, α = 85.79 °, β = 88.60 °, γ = 88.55 °
K ×1 at 0.5562 0.6346 0.3214
K ×1 at 0.5911 0.1744 0.9279
Nb ×1 at 0.0631 0.1491 0.3995
O ×1 at 0.0561 0.9335 0.2410
O ×1 at 0.1398 0.9410 0.7055
O ×1 at 0.9269 0.7649 0.7660
O ×1 at 0.0321 0.6003 0.6718
O ×1 at 0.5615 0.2028 0.5070
O ×1 at 0.0733 0.3604 0.1988
Volume 148.6 Å³ per formula unit, formation energy −1499 kJ/mol

K2NaCuF6
Space group Fm-3m (No. 225), 40 atoms in the conventional cell
Cell: a = 8.137 Å
K ×8 at 0.7500 0.7500 0.2500
Na ×4 at 0.0000 0.0000 0.5000
Cu ×4 at 0.5000 0.5000 0.0000
F ×24 at 0.0000 0.2701 0.5000
Volume 134.7 Å³ per formula unit, formation energy −2423 kJ/mol
Same arrangement of atoms: NiPb2ReO6, K2CuPrCl6, Sr2YBiO6, Ba2DyBiO6